## Crystal structures (calculated, machine-learned potential, ±0.03 eV/atom)

### AuSeClO3
Space group P-1 (No. 2), 24 atoms in the conventional cell
Cell: a = 4.163 Å, b = 9.708 Å, c = 10.554 Å, α = 80.57 °, β = 88.53 °, γ = 87.40 °
Au ×2 at 0.0075 0.5803 0.1843; neighbours 3 O at 1.97–2.02 Å, 1 Cl at 2.25 Å
Au ×1 at 0.0000 0.0000 0.0000; neighbours 4 O at 1.97–1.99 Å
Au ×1 at 0.0000 0.0000 0.5000; neighbours 2 O at 1.98 Å, 2 Cl at 2.28 Å
Se ×2 at 0.7041 0.8660 0.2707; neighbours 3 O at 1.71 Å
Se ×2 at 0.2177 0.7137 0.8991; neighbours 3 O at 1.70–1.72 Å
Cl ×2 at 0.3455 0.4960 0.6575; neighbours 1 Au at 2.25 Å
Cl ×2 at 0.2752 0.1970 0.4339; neighbours 1 Au at 2.28 Å
O ×2 at 0.6292 0.9538 0.1200; neighbours 1 Se at 1.71 Å, 1 Au at 1.99 Å
O ×2 at 0.6561 0.3539 0.9505; neighbours 1 Se at 1.70 Å, 1 Au at 2.02 Å
O ×2 at 0.0356 0.7636 0.2415; neighbours 1 Se at 1.72 Å, 1 Au at 1.98 Å
O ×2 at 0.0879 0.1713 0.0685; neighbours 1 Se at 1.72 Å, 1 Au at 1.97 Å
O ×2 at 0.0722 0.3977 0.1272; neighbours 1 Se at 1.71 Å, 1 Au at 1.97 Å
O ×2 at 0.9251 0.9939 0.3168; neighbours 1 Se at 1.72 Å, 1 Au at 1.98 Å
Volume 105.1 Å³ per formula unit, formation energy −0.537 eV/atom

### AuPCl4
Space group P2_1/c (No. 14), 24 atoms in the conventional cell
Cell: a = 7.180 Å, b = 14.425 Å, c = 6.049 Å, β = 95.93 °
P ×4 at 0.2413 0.1275 0.9728; neighbours 3 Cl at 2.00 Å, 1 Au at 2.20 Å
Au ×4 at 0.4602 0.2653 0.4768; neighbours 1 P at 2.20 Å, 1 Cl at 2.28 Å
Cl ×4 at 0.3034 0.4854 0.6565; neighbours 1 P at 2.00 Å
Cl ×4 at 0.6789 0.3495 0.9781; neighbours 1 Au at 2.28 Å
Cl ×4 at 0.0053 0.1718 0.0853; neighbours 1 P at 2.00 Å
Cl ×4 at 0.1562 0.0754 0.6734; neighbours 1 P at 2.00 Å
Volume 155.8 Å³ per formula unit, formation energy −0.674 eV/atom

### AuPCl8
Space group Imma (No. 74), 80 atoms in the conventional cell
Cell: a = 12.170 Å, b = 15.637 Å, c = 11.338 Å
P ×8 at 0.7500 0.4991 0.7500; neighbours 4 Cl at 1.94 Å
Au ×4 at 0.5000 0.2500 0.0842; neighbours 4 Cl at 2.28 Å
Au ×4 at 0.5000 0.2500 0.5741; neighbours 4 Cl at 2.28 Å
Cl ×16 at 0.1514 0.4266 0.6610; neighbours 1 P at 1.94 Å
Cl ×16 at 0.3308 0.5715 0.6416; neighbours 1 P at 1.94 Å
Cl ×8 at 0.5000 0.6042 0.4258; neighbours 1 Au at 2.28 Å
Cl ×8 at 0.6877 0.7500 0.4284; neighbours 1 Au at 2.28 Å
Cl ×8 at 0.5000 0.6044 0.9155; neighbours 1 Au at 2.28 Å
Cl ×4 at 0.5000 0.7500 0.1175; neighbours 1 Au at 2.29 Å
Cl ×4 at 0.5000 0.7500 0.7150; neighbours 1 Au at 2.28 Å
Volume 269.7 Å³ per formula unit, formation energy −0.650 eV/atom

### Rb3Au3Cl8
Space group C2/c (No. 15), 56 atoms in the conventional cell
Cell: a = 11.831 Å, b = 7.378 Å, c = 18.196 Å, β = 98.82 °
Rb ×4 at 0.5000 0.4784 0.7500; neighbours 8 Cl at 3.19–3.80 Å
Rb ×8 at 0.6864 0.9975 0.5850; neighbours 10 Cl at 3.25–3.92 Å
Au ×4 at 0.0000 0.0000 0.0000; neighbours 4 Cl at 2.29 Å
Au ×8 at 0.6124 0.9928 0.8057; neighbours 2 Cl at 2.28 Å
Cl ×8 at 0.7097 0.7989 0.2468; neighbours 1 Au at 2.28 Å, 4 Rb at 3.22–3.81 Å
Cl ×8 at 0.5369 0.2177 0.3764; neighbours 1 Au at 2.28 Å, 3 Rb at 3.19–3.86 Å
Cl ×8 at 0.4382 0.2725 0.5707; neighbours 1 Au at 2.30 Å, 4 Rb at 3.46–3.59 Å
Cl ×8 at 0.8184 0.9692 0.9358; neighbours 1 Au at 2.29 Å, 3 Rb at 3.34–3.92 Å
Volume 392.4 Å³ per formula unit, formation energy −1.179 eV/atom

### Rb3AuCl6
Space group Fm-3m (No. 225), 40 atoms in the conventional cell
Cell: a = 10.884 Å
Rb ×8 at 0.2500 0.2500 0.7500; neighbours 12 Cl at 3.86 Å
Rb ×4 at 0.0000 0.0000 0.5000; neighbours 6 Cl at 2.99 Å
Au ×4 at 0.0000 0.5000 0.5000; neighbours 6 Cl at 2.45 Å
Cl ×24 at 0.7251 0.0000 0.5000; neighbours 1 Au at 2.45 Å, 5 Rb at 2.99–3.86 Å
Volume 322.4 Å³ per formula unit, formation energy −1.350 eV/atom

### Rb2ScAuCl6
Space group Fm-3m (No. 225), 40 atoms in the conventional cell
Cell: a = 10.289 Å
Rb ×8 at 0.7500 0.2500 0.7500; neighbours 12 Cl at 3.64 Å
Sc ×4 at 0.5000 0.0000 0.0000; neighbours 6 Cl at 2.47 Å
Au ×4 at 0.0000 0.5000 0.5000; neighbours 6 Cl at 2.68 Å
Cl ×24 at 0.7396 0.0000 0.0000; neighbours 1 Sc at 2.47 Å, 1 Au at 2.68 Å, 4 Rb at 3.64 Å
Volume 272.3 Å³ per formula unit, formation energy −1.890 eV/atom

---

## Crystal structures (±0.7 kcal/mol per atom)

AuSCl7
Space group P2_1/c (No. 14), 36 atoms in the conventional cell
Cell: a = 8.493 Å, b = 10.100 Å, c = 11.432 Å, β = 107.02 °
Au ×4 at 0.2168 0.0967 0.0378
S ×4 at 0.7601 0.3027 0.0094
Cl ×4 at 0.5550 0.2927 0.0607
Cl ×4 at 0.2964 0.2317 0.2040
Cl ×4 at 0.0620 0.2356 0.4273
Cl ×4 at 0.1374 0.5385 0.3690
Cl ×4 at 0.6181 0.4347 0.3513
Cl ×4 at 0.6977 0.0611 0.3782
Cl ×4 at 0.0972 0.9022 0.3497
Volume 234.4 Å³ per formula unit, formation energy -66 kcal/mol

AuTe2Cl
Space group Cmcm (No. 63), 16 atoms in the conventional cell
Cell: a = 3.999 Å, b = 11.824 Å, c = 8.762 Å
Te ×8 at 0.5000 0.1110 0.9489
Au ×4 at 0.5000 0.4136 0.2500
Cl ×4 at 0.0000 0.1618 0.2500
Volume 103.6 Å³ per formula unit, formation energy -24 kcal/mol

AuTiCl
Space group Amm2 (No. 38), 6 atoms in the conventional cell
Cell: a = 3.098 Å, b = 3.096 Å, c = 12.532 Å
Ti ×2 at 0.0000 0.5000 0.5041
Au ×2 at 0.5000 0.0000 0.6353
Cl ×2 at 0.5000 0.0000 0.8608
Volume 60.1 Å³ per formula unit, formation energy -41 kcal/mol